Crystal structure (computed, ±0.03 eV per atom)

### NaZr2Ti2P5SO24
Space group P1 (No. 1), 105 atoms in the conventional cell
Cell: a = 8.567 Å, b = 8.569 Å, c = 22.443 Å, α = 89.99 °, β = 89.96 °, γ = 60.10 °
Na: neighbours 6 O at 2.39–2.68 Å
Zr: neighbours 6 O at 1.99–2.17 Å
Ti: neighbours 6 O at 1.82–2.11 Å
P: neighbours 4 O at 1.50–1.55 Å
S: neighbours 4 O at 1.45–1.47 Å
O: neighbours 0 to 1 P at 1.50–1.55 Å, 0 to 1 Ti at 1.82–2.11 Å, 0 to 1 Zr at 1.99–2.17 Å, 0 to 1 S at 1.45–1.47 Å, 0 to 1 Na at 2.39–2.68 Å
Volume 476.1 Å³ per formula unit, formation energy -98.15 eV per formula unit


Crystal structures (±0.7 kcal/mol per atom)

Na2Y2P2SO12
Space group Cc (No. 9), 76 atoms in the conventional cell
Cell: a = 15.802 Å, b = 9.111 Å, c = 9.248 Å, β = 124.80 °
Na ×4 at 0.1798 0.0641 0.7491; neighbours 7 O at 2.36–2.92 Å
Na ×4 at 0.2743 0.2492 0.4999; neighbours 6 O at 2.36–2.84 Å
Y ×4 at 0.0930 0.2506 0.0537; neighbours 6 O at 2.15–2.33 Å
Y ×4 at 0.3990 0.2492 0.9452; neighbours 6 O at 2.16–2.33 Å
P ×4 at 0.5075 0.4517 0.7740; neighbours 4 O at 1.53 Å
P ×4 at 0.3387 0.9053 0.7234; neighbours 4 O at 1.53 Å
S ×4 at 0.1500 0.4060 0.7528; neighbours 4 O at 1.46 Å
O ×4 at 0.6524 0.8562 0.9052; neighbours 1 S at 1.46 Å, 1 Y at 2.27 Å
O ×4 at 0.5711 0.5229 0.9570; neighbours 1 P at 1.53 Å, 1 Y at 2.21 Å, 1 Na at 2.36 Å
O ×4 at 0.4446 0.8476 0.8712; neighbours 1 P at 1.53 Å, 1 Y at 2.15 Å
O ×4 at 0.8193 0.6274 0.0440; neighbours 1 P at 1.53 Å, 1 Y at 2.23 Å, 1 Na at 2.40 Å
O ×4 at 0.9654 0.9252 0.1364; neighbours 1 P at 1.53 Å, 1 Y at 2.16 Å, 1 Na at 2.92 Å
O ×4 at 0.0501 0.6286 0.0894; neighbours 1 S at 1.47 Å, 1 Y at 2.25 Å
O ×4 at 0.2564 0.1664 0.2397; neighbours 1 P at 1.54 Å, 1 Y at 2.27 Å, 2 Na at 2.38–2.45 Å
O ×4 at 0.0815 0.1446 0.2574; neighbours 1 P at 1.54 Å, 1 Y at 2.21 Å, 2 Na at 2.48–2.72 Å
O ×4 at 0.1682 0.4353 0.2650; neighbours 1 S at 1.47 Å, 1 Y at 2.33 Å, 1 Na at 2.50 Å
O ×4 at 0.2301 0.3284 0.7476; neighbours 1 S at 1.47 Å, 1 Y at 2.33 Å, 2 Na at 2.54–2.84 Å
O ×4 at 0.4200 0.3592 0.7510; neighbours 1 P at 1.53 Å, 1 Y at 2.24 Å, 1 Na at 2.36 Å
O ×4 at 0.3310 0.0727 0.7380; neighbours 1 P at 1.54 Å, 1 Y at 2.25 Å, 2 Na at 2.45 Å
Volume 273.3 Å³ per formula unit, formation energy -1252 kcal/mol

---

Na3Y4P3S3O24
Space group P1 (No. 1), 111 atoms in the conventional cell
Cell: a = 9.050 Å, b = 9.059 Å, c = 23.069 Å, α = 90.09 °, β = 90.35 °, γ = 119.89 °
Na: neighbours 6 to 8 O at 2.35–2.97 Å
Y: neighbours 6 O at 2.12–2.37 Å
P: neighbours 4 O at 1.52–1.54 Å
S: neighbours 4 O at 1.46–1.48 Å
O: neighbours 0 to 1 P at 1.52–1.54 Å, 1 Y at 2.12–2.37 Å, 0 to 2 Na at 2.35–2.97 Å, 0 to 1 S at 1.46–1.48 Å
Volume 546.6 Å³ per formula unit, formation energy -2357 kcal/mol

---

NaY2PS2O12
Space group Cc (No. 9), 216 atoms in the conventional cell
Cell: a = 15.662 Å, b = 9.031 Å, c = 23.589 Å, β = 90.18 °
Na ×4 at 0.4689 0.5882 0.4990; neighbours 5 O at 2.30–2.75 Å
Na ×4 at 0.1332 0.4794 0.8357; neighbours 5 O at 2.30–3.02 Å
Na ×4 at 0.3416 0.0312 0.1676; neighbours 6 O at 2.34–2.90 Å
Y ×4 at 0.0014 0.9960 0.3517; neighbours 6 O at 2.16–2.29 Å
Y ×4 at 0.4986 0.5066 0.6469; neighbours 6 O at 2.12–2.29 Å
Y ×4 at 0.1676 0.4968 0.6871; neighbours 6 O at 2.15–2.29 Å
Y ×4 at 0.1669 0.4915 0.9819; neighbours 6 O at 2.16–2.30 Å
Y ×4 at 0.3377 0.0123 0.0189; neighbours 6 O at 2.16–2.31 Å
Y ×4 at 0.3399 0.0086 0.3136; neighbours 6 O at 2.12–2.32 Å
P ×4 at 0.0015 0.7015 0.2519; neighbours 4 O at 1.52 Å
P ×4 at 0.3137 0.6539 0.5852; neighbours 4 O at 1.52–1.54 Å
P ×4 at 0.4849 0.1482 0.9180; neighbours 4 O at 1.53 Å
S ×4 at 0.3533 0.6548 0.2490; neighbours 4 O at 1.46 Å
S ×4 at 0.1503 0.1491 0.2473; neighbours 4 O at 1.46 Å
S ×4 at 0.1669 0.2023 0.5819; neighbours 4 O at 1.46 Å
S ×4 at 0.0161 0.6468 0.5856; neighbours 4 O at 1.46 Å
S ×4 at 0.3345 0.7007 0.9186; neighbours 4 O at 1.46 Å
S ×4 at 0.1878 0.1483 0.9118; neighbours 4 O at 1.46 Å
O ×4 at 0.0029 0.7851 0.3082; neighbours 1 P at 1.53 Å, 1 Y at 2.16 Å
O ×4 at 0.3992 0.6031 0.2994; neighbours 1 S at 1.46 Å, 1 Y at 2.24 Å
O ×4 at 0.1007 0.0980 0.2961; neighbours 1 S at 1.47 Å, 1 Y at 2.24 Å
O ×4 at 0.0019 0.1912 0.7021; neighbours 1 P at 1.52 Å, 1 Y at 2.12 Å
O ×4 at 0.1085 0.8936 0.6942; neighbours 1 S at 1.46 Å, 1 Y at 2.29 Å
O ×4 at 0.4008 0.3830 0.6977; neighbours 1 S at 1.46 Å, 1 Y at 2.25 Å
O ×4 at 0.1716 0.2887 0.6344; neighbours 1 S at 1.47 Å, 1 Y at 2.25 Å
O ×4 at 0.0593 0.5867 0.6357; neighbours 1 S at 1.47 Å, 1 Y at 2.23 Å
O ×4 at 0.2628 0.6055 0.6368; neighbours 1 P at 1.52 Å, 1 Y at 2.15 Å
O ×4 at 0.1621 0.6992 0.0326; neighbours 1 S at 1.47 Å, 1 Y at 2.23 Å
O ×4 at 0.2694 0.3926 0.0302; neighbours 1 P at 1.53 Å, 1 Y at 2.16 Å
O ×4 at 0.0619 0.3955 0.0340; neighbours 1 S at 1.47 Å, 1 Y at 2.23 Å
O ×4 at 0.3427 0.8009 0.9671; neighbours 1 S at 1.46 Å, 1 Y at 2.27 Å
O ×4 at 0.2360 0.0967 0.9613; neighbours 1 S at 1.46 Å, 1 Y at 2.22 Å
O ×4 at 0.4384 0.1288 0.9749; neighbours 1 P at 1.54 Å, 1 Y at 2.16 Å, 1 Na at 2.66 Å
O ×4 at 0.3281 0.2147 0.3657; neighbours 1 S at 1.47 Å, 1 Y at 2.24 Å
O ×4 at 0.4320 0.9159 0.3694; neighbours 1 P at 1.53 Å, 1 Y at 2.12 Å
O ×4 at 0.2313 0.8926 0.3594; neighbours 1 S at 1.46 Å, 1 Y at 2.27 Å
O ×4 at 0.4094 0.3977 0.4172; neighbours 1 S at 1.47 Å, 1 Y at 2.29 Å, 1 Na at 2.75 Å
O ×4 at 0.4979 0.6852 0.4101; neighbours 1 P at 1.53 Å, 1 Y at 2.19 Å, 1 Na at 2.32 Å
O ×4 at 0.1026 0.9182 0.4134; neighbours 1 S at 1.46 Å, 1 Y at 2.26 Å
O ×4 at 0.0893 0.1100 0.5821; neighbours 1 S at 1.47 Å, 1 Y at 2.29 Å, 1 Na at 2.72 Å
O ×4 at 0.0117 0.8079 0.5884; neighbours 1 S at 1.46 Å, 1 Y at 2.27 Å
O ×4 at 0.4031 0.5835 0.5861; neighbours 1 P at 1.54 Å, 1 Y at 2.18 Å, 1 Na at 2.30 Å
O ×4 at 0.0804 0.3990 0.7498; neighbours 1 P at 1.53 Å, 1 Y at 2.20 Å, 1 Na at 2.30 Å
O ×4 at 0.1575 0.6886 0.7505; neighbours 1 S at 1.47 Å, 1 Y at 2.29 Å, 1 Na at 2.79 Å
O ×4 at 0.2687 0.4149 0.7482; neighbours 1 S at 1.47 Å, 1 Y at 2.26 Å, 1 Na at 3.02 Å
O ×4 at 0.2573 0.6103 0.9237; neighbours 1 S at 1.46 Å, 1 Y at 2.25 Å
O ×4 at 0.1797 0.3110 0.9138; neighbours 1 S at 1.48 Å, 1 Y at 2.30 Å, 1 Na at 2.49 Å
O ×4 at 0.0713 0.5691 0.9192; neighbours 1 P at 1.53 Å, 1 Y at 2.21 Å, 1 Na at 2.34 Å
O ×4 at 0.2426 0.8922 0.0780; neighbours 1 S at 1.46 Å, 1 Y at 2.31 Å, 1 Na at 2.90 Å
O ×4 at 0.3237 0.1769 0.0862; neighbours 1 P at 1.54 Å, 1 Y at 2.19 Å, 1 Na at 2.34 Å
O ×4 at 0.4291 0.9149 0.0841; neighbours 1 S at 1.47 Å, 1 Y at 2.27 Å, 1 Na at 2.62 Å
O ×4 at 0.4205 0.1060 0.2481; neighbours 1 P at 1.54 Å, 1 Y at 2.18 Å, 1 Na at 2.36 Å
O ×4 at 0.3432 0.8164 0.2510; neighbours 1 S at 1.47 Å, 1 Y at 2.28 Å, 1 Na at 2.76 Å
O ×4 at 0.2362 0.0832 0.2490; neighbours 1 S at 1.47 Å, 1 Y at 2.32 Å, 1 Na at 2.58 Å
Volume 278.0 Å³ per formula unit, formation energy -1105 kcal/mol